Crystal structures (calculated, machine-learned potential, ±0.05 eV per atom)

Cs3Re6S7Cl7
Space group P2_1 (No. 4), 46 atoms in the conventional cell
Cell: a = 9.086 Å, b = 12.679 Å, c = 10.963 Å, β = 106.13 °
Cs ×2; neighbours 5 Cl at 3.41–3.76 Å, 6 S at 3.43–4.30 Å
Cs ×2; neighbours 6 Cl at 3.40–3.75 Å, 5 S at 3.57–4.28 Å
Cs ×2; neighbours 7 Cl at 3.39–4.38 Å, 5 S at 3.51–3.79 Å
Re ×2; neighbours 4 S at 2.39–2.41 Å, 1 Cl at 2.42 Å, 4 Re at 2.58–2.60 Å
Re ×2; neighbours 3 S at 2.37–2.40 Å, 2 Cl at 2.41–2.49 Å, 4 Re at 2.58–2.61 Å
Re ×2; neighbours 4 S at 2.39–2.41 Å, 1 Cl at 2.41 Å, 4 Re at 2.58–2.60 Å
Re ×2; neighbours 3 S at 2.37–2.40 Å, 2 Cl at 2.39–2.51 Å, 4 Re at 2.58–2.61 Å
Re ×2; neighbours 4 S at 2.40 Å, 1 Cl at 2.42 Å, 4 Re at 2.58–2.60 Å
Re ×2; neighbours 3 S at 2.36–2.41 Å, 2 Cl at 2.39–2.53 Å, 4 Re at 2.58–2.61 Å
S ×2; neighbours 3 Re at 2.37–2.40 Å, 3 Cs at 3.94–4.30 Å
S ×2; neighbours 3 Re at 2.40 Å, 3 Cs at 3.96–4.28 Å
S ×2; neighbours 3 Re at 2.37–2.40 Å, 2 Cs at 3.63–3.87 Å
S ×2; neighbours 3 Re at 2.40–2.41 Å, 2 Cs at 3.52–3.84 Å
S ×2; neighbours 3 Re at 2.40 Å, 2 Cs at 3.52–3.60 Å
S ×2; neighbours 3 Re at 2.36–2.40 Å, 2 Cs at 3.51–3.57 Å
S ×2; neighbours 3 Re at 2.39–2.41 Å, 2 Cs at 3.43–3.79 Å
Cl ×2; neighbours 1 Re at 2.42 Å, 3 Cs at 3.39–3.41 Å
Cl ×2; neighbours 1 Re at 2.41 Å, 3 Cs at 3.42–3.45 Å
Cl ×2; neighbours 1 Re at 2.42 Å, 3 Cs at 3.50–4.38 Å
Cl ×2; neighbours 1 Re at 2.39 Å, 3 Cs at 3.52–4.20 Å
Cl ×2; neighbours 1 Re at 2.41 Å, 2 Cs at 3.48–3.55 Å
Cl ×2; neighbours 1 Re at 2.39 Å, 2 Cs at 3.42–3.56 Å
Cl ×2; neighbours 3 Re at 2.49–2.53 Å, 2 Cs at 3.43–3.92 Å
Volume 606.7 Å³ per formula unit, formation energy -26.11 eV per formula unit

BaGe2S5
Space group Fd-3m (No. 227), 128 atoms in the conventional cell
Cell: a = 14.874 Å
Ba ×16; neighbours 12 S at 3.22–3.97 Å
Ge ×32; neighbours 4 S at 2.14–2.22 Å
S ×48; neighbours 2 Ge at 2.22 Å, 2 Ba at 3.97 Å
S ×32; neighbours 1 Ge at 2.14 Å, 3 Ba at 3.22 Å
Volume 205.7 Å³ per formula unit, formation energy -8.25 eV per formula unit

CeRuSiH
Space group P4/nmm (No. 129), 8 atoms in the conventional cell
Cell: a = 4.165 Å, c = 7.330 Å
Ce ×2; neighbours 4 H at 2.42 Å, 4 Ru at 3.20 Å, 6 Si at 3.22–3.77 Å
Si ×2; neighbours 4 Ru at 2.37 Å, 6 Ce at 3.22–3.77 Å
H ×2; neighbours 4 Ce at 2.42 Å
Ru ×2; neighbours 4 Si at 2.37 Å, 4 Ru at 2.94 Å, 4 Ce at 3.20 Å
Volume 63.6 Å³ per formula unit, formation energy -3.22 eV per formula unit